Polymorphs of Cs2PdI2Br4 (calculated, ±1.4 kcal/mol)

a) I4/mmm, 311.1 Å³ per formula unit, energy above the lowest 0.0 kcal/mol
   Cs: 8 Br at 3.74 Å, 4 I at 4.26 Å
   Pd: 4 Br at 2.43 Å, 2 I at 3.08 Å
   I: 1 I at 2.78 Å, 1 Pd at 3.08 Å, 4 Cs at 4.26 Å
   Br: 1 Pd at 2.43 Å, 4 Cs at 3.74 Å

b) Immm, 311.7 Å³ per formula unit, energy above the lowest 0.0 kcal/mol
   Cs: 8 Br at 3.74 Å, 4 I at 4.24–4.27 Å
   Pd: 4 Br at 2.43 Å, 2 I at 3.08 Å
   I: 1 I at 2.78 Å, 1 Pd at 3.08 Å, 4 Cs at 4.24–4.27 Å
   Br: 1 Pd at 2.43 Å, 4 Cs at 3.74 Å